## Relaxed crystal structures (computed, machine-learned potential, ±0.05 eV/atom)

LiMn16O32
Space group Cm (No. 8), 98 atoms in the conventional cell
Cell: a = 10.018 Å, b = 5.608 Å, c = 18.484 Å, β = 97.95 °
Li ×2 at 0.3479 0.5000 0.0260; neighbours 4 O at 1.89–1.96 Å
Mn ×2 at 0.0115 0.5000 0.9948; neighbours 6 O at 1.79–2.01 Å, 2 Mn at 2.73 Å
Mn ×4 at 0.3921 0.2454 0.8755; neighbours 6 O at 1.80–2.04 Å, 2 Mn at 2.73–2.75 Å
Mn ×4 at 0.1287 0.7409 0.6202; neighbours 6 O at 1.79–2.02 Å, 2 Mn at 2.70–2.81 Å
Mn ×2 at 0.2678 0.5000 0.7412; neighbours 6 O at 1.89–1.95 Å, 2 Mn at 2.81 Å
Mn ×2 at 0.1100 0.0000 0.3781; neighbours 6 O at 1.90–1.93 Å
Mn ×2 at 0.3756 0.0000 0.6229; neighbours 6 O at 1.91–2.28 Å
Mn ×2 at 0.4790 0.5000 0.5053; neighbours 6 O at 1.88–2.00 Å
Mn ×4 at 0.3605 0.7501 0.3788; neighbours 6 O at 1.89–1.91 Å, 2 Mn at 2.80 Å
Mn ×2 at 0.1188 0.0000 0.7800; neighbours 4 O at 1.74–1.96 Å
Mn ×2 at 0.3765 0.0000 0.1267; neighbours 6 O at 1.90–1.92 Å
Mn ×2 at 0.2433 0.0000 0.2527; neighbours 6 O at 1.90 Å
Mn ×4 at 0.1257 0.2494 0.1264; neighbours 6 O at 1.89–1.92 Å, 2 Mn at 2.80 Å
O ×4 at 0.0486 0.7406 0.9368; neighbours 2 Mn at 1.79 Å
O ×2 at 0.4386 0.0000 0.8193; neighbours 2 Mn at 1.82 Å
O ×2 at 0.3405 0.0000 0.9352; neighbours 3 Mn at 1.88–1.90 Å
O ×4 at 0.2991 0.7517 0.6774; neighbours 3 Mn at 1.88–1.94 Å
O ×2 at 0.4363 0.5000 0.8070; neighbours 4 Mn at 1.94–2.00 Å
O ×4 at 0.2148 0.7416 0.8066; neighbours 3 Mn at 1.77–2.04 Å
O ×2 at 0.1763 0.5000 0.5654; neighbours 2 Mn at 1.79 Å
O ×2 at 0.3264 0.5000 0.9226; neighbours 2 Mn at 1.84 Å, 1 Li at 1.89 Å
O ×2 at 0.0879 0.5000 0.6854; neighbours 4 Mn at 1.89–2.28 Å
O ×4 at 0.0323 0.2239 0.4373; neighbours 3 Mn at 1.90 Å
O ×2 at 0.1653 0.0000 0.5613; neighbours 4 Mn at 1.88–2.25 Å
O ×2 at 0.0729 0.0000 0.6857; neighbours 3 Mn at 1.74–2.02 Å
O ×4 at 0.4532 0.7520 0.5710; neighbours 3 Mn at 1.87–1.91 Å
O ×2 at 0.4309 0.5000 0.3256; neighbours 3 Mn at 1.90–1.92 Å
O ×2 at 0.3161 0.5000 0.4416; neighbours 3 Mn at 1.88–1.91 Å
O ×2 at 0.4076 0.0000 0.3181; neighbours 3 Mn at 1.89 Å
O ×4 at 0.2971 0.2260 0.1854; neighbours 3 Mn at 1.91 Å
O ×4 at 0.1889 0.2262 0.3195; neighbours 3 Mn at 1.90 Å
O ×2 at 0.2895 0.0000 0.4315; neighbours 3 Mn at 1.90–1.93 Å
O ×2 at 0.1972 0.0000 0.0735; neighbours 3 Mn at 1.90–1.92 Å
O ×2 at 0.0787 0.0000 0.1869; neighbours 3 Mn at 1.89–1.91 Å
O ×2 at 0.1751 0.5000 0.0649; neighbours 3 Mn at 1.92–1.94 Å, 1 Li at 1.96 Å
O ×2 at 0.0554 0.5000 0.1791; neighbours 3 Mn at 1.90–1.92 Å
O ×4 at 0.4526 0.2281 0.0685; neighbours 3 Mn at 1.90–2.01 Å, 1 Li at 1.95 Å
Volume 514.2 Å³ per formula unit, formation energy -1.729 eV/atom

---

NdCu9Sn4
Space group I4/mcm (No. 140), 56 atoms in the conventional cell
Cell: a = 8.528 Å, c = 12.330 Å
Nd ×4 at 0.5000 0.5000 0.2500; neighbours 8 Sn at 3.47 Å, 16 Cu at 3.56–3.58 Å
Cu ×16 at 0.0557 0.2002 0.0000; neighbours 6 Cu at 2.51–2.94 Å, 4 Sn at 2.71–2.76 Å, 2 Nd at 3.56 Å
Cu ×16 at 0.8907 0.6093 0.1742; neighbours 6 Cu at 2.52–2.73 Å, 4 Sn at 2.55–2.65 Å, 2 Nd at 3.58 Å
Cu ×4 at 0.5000 0.0000 0.5000; neighbours 8 Cu at 2.52–2.60 Å, 4 Sn at 2.72 Å
Sn ×16 at 0.3152 0.1848 0.1269; neighbours 9 Cu at 2.55–2.76 Å, 2 Sn at 3.13–3.42 Å, 2 Nd at 3.47 Å
Volume 224.2 Å³ per formula unit, formation energy -0.244 eV/atom

---

Ca3Bi2V2O12
Space group P1 (No. 1), 19 atoms in the conventional cell
Cell: a = 5.440 Å, b = 7.192 Å, c = 7.432 Å, α = 76.51 °, β = 85.45 °, γ = 89.42 °
Ca ×1 at 0.2540 0.2919 0.9163; neighbours 7 O at 2.29–2.65 Å
Ca ×1 at 0.7239 0.7153 0.0715; neighbours 7 O at 2.35–2.97 Å
Ca ×1 at 0.2224 0.9220 0.3059; neighbours 7 O at 2.25–2.91 Å
V ×1 at 0.6802 0.1838 0.1930; neighbours 4 O at 1.69–1.73 Å
V ×1 at 0.2166 0.7903 0.8008; neighbours 4 O at 1.67–1.84 Å
Bi ×1 at 0.2592 0.4119 0.4253; neighbours 6 O at 2.18–2.80 Å
Bi ×1 at 0.7417 0.6086 0.5731; neighbours 6 O at 2.04–2.35 Å
O ×1 at 0.9654 0.6570 0.3270; neighbours 2 Bi at 2.08–2.39 Å, 2 Ca at 2.34 Å
O ×1 at 0.9985 0.1856 0.1941; neighbours 1 V at 1.73 Å, 2 Ca at 2.27–2.37 Å
O ×1 at 0.5575 0.4051 0.1021; neighbours 1 V at 1.73 Å, 2 Ca at 2.37–2.49 Å, 1 Bi at 2.80 Å
O ×1 at 0.0948 0.5967 0.9499; neighbours 1 V at 1.67 Å, 2 Ca at 2.38–2.41 Å
O ×1 at 0.4808 0.6723 0.3666; neighbours 2 Bi at 2.14–2.18 Å, 2 Ca at 2.25–2.43 Å
O ×1 at 0.5701 0.0314 0.0714; neighbours 1 V at 1.71 Å, 3 Ca at 2.41–2.65 Å
O ×1 at 0.0086 0.4166 0.6675; neighbours 2 Bi at 2.04–2.18 Å, 1 Ca at 2.37 Å
O ×1 at 0.5047 0.3795 0.6483; neighbours 2 Bi at 2.05–2.18 Å, 1 Ca at 2.29 Å
O ×1 at 0.1577 0.9633 0.9135; neighbours 1 V at 1.67 Å, 3 Ca at 2.43–2.97 Å
O ×1 at 0.5489 0.7460 0.7644; neighbours 1 V at 1.84 Å, 1 Bi at 2.12 Å, 1 Ca at 2.50 Å
O ×1 at 0.0425 0.8269 0.6101; neighbours 1 V at 1.73 Å, 1 Ca at 2.34 Å, 1 Bi at 2.35 Å
O ×1 at 0.5271 0.1049 0.4037; neighbours 1 V at 1.69 Å, 1 Ca at 2.39 Å, 1 Bi at 2.66 Å
Volume 281.9 Å³ per formula unit, formation energy -2.305 eV/atom

---

## Relaxed crystal structure (±0.03 eV per atom)

### TiS2
Space group Pnma (No. 62), 12 atoms in the conventional cell
Cell: a = 6.550 Å, b = 3.600 Å, c = 7.929 Å
Ti ×4 at 0.2472 0.7500 0.6115; neighbours 9 S at 2.49–3.00 Å
S ×4 at 0.3643 0.7500 0.9147; neighbours 4 Ti at 2.49–2.52 Å
S ×4 at 0.0210 0.2500 0.8489; neighbours 5 Ti at 2.56–3.00 Å
Volume 46.7 Å³ per formula unit, formation energy -3.50 eV per formula unit